## Relaxed crystal structures (calculated, ±0.05 eV/atom)

### BiH14C4N5S8O
Space group P2_1/c (No. 14), 132 atoms in the conventional cell
Cell: a = 8.359 Å, b = 13.054 Å, c = 16.514 Å, β = 97.26 °
Bi ×4 at 0.3190 0.7402 0.3501
H ×4 at 0.9458 0.4479 0.4256
H ×4 at 0.9511 0.4269 0.3208
H ×4 at 0.8489 0.9643 0.4459
H ×4 at 0.7501 0.9065 0.3578
H ×4 at 0.5671 0.9696 0.1425
H ×4 at 0.5126 0.8607 0.0824
H ×4 at 0.8845 0.7308 0.5289
H ×4 at 0.9088 0.6489 0.4491
H ×4 at 0.6766 0.6576 0.1369
H ×4 at 0.8726 0.6316 0.1571
H ×4 at 0.7657 0.6646 0.2336
H ×4 at 0.7326 0.5513 0.1882
H ×4 at 0.1141 0.7155 0.1289
H ×4 at 0.0637 0.6475 0.0547
C ×4 at 0.1118 0.5312 0.3724
C ×4 at 0.9928 0.8842 0.3786
C ×4 at 0.4560 0.8564 0.1978
C ×4 at 0.6822 0.7049 0.4482
S ×4 at 0.1962 0.5892 0.4608
S ×4 at 0.1800 0.5583 0.2811
S ×4 at 0.1671 0.9115 0.4421
S ×4 at 0.9965 0.8088 0.2934
S ×4 at 0.4646 0.9178 0.2903
S ×4 at 0.3731 0.7356 0.1858
S ×4 at 0.6134 0.6428 0.3586
S ×4 at 0.5585 0.7828 0.4961
N ×4 at 0.9923 0.4645 0.3731
N ×4 at 0.8534 0.9201 0.3956
N ×4 at 0.5158 0.8992 0.1361
N ×4 at 0.8338 0.6910 0.4792
N ×4 at 0.7628 0.6261 0.1794
O ×4 at 0.0195 0.6847 0.0981
Volume 446.9 Å³ per formula unit, formation energy -0.225 eV/atom

---

### Mg14YC
Space group Pm (No. 6), 16 atoms in the conventional cell
Cell: a = 6.337 Å, b = 9.457 Å, c = 6.359 Å, β = 106.55 °
Y ×1 at 0.0751 0.5000 0.2891
Mg ×1 at 0.0886 0.0000 0.2879
Mg ×1 at 0.1291 0.0000 0.8087
Mg ×1 at 0.5858 0.5000 0.3717
Mg ×1 at 0.5663 0.0000 0.2527
Mg ×1 at 0.5292 0.5000 0.8580
Mg ×2 at 0.7922 0.2118 0.9858
Mg ×2 at 0.3150 0.2675 0.0642
Mg ×2 at 0.3831 0.2183 0.5817
Mg ×2 at 0.8651 0.2316 0.5062
Mg ×1 at 0.0120 0.5000 0.7829
C ×1 at 0.3036 0.5000 0.0721
Volume 365.3 Å³ per formula unit, formation energy 0.051 eV/atom

---

### Mg3Si4
Space group Cm (No. 8), 28 atoms in the conventional cell
Cell: a = 18.401 Å, b = 3.819 Å, c = 8.251 Å, β = 113.53 °
Mg ×2 at 0.1050 0.0000 0.6767
Mg ×2 at 0.0418 0.5000 0.9152
Mg ×2 at 0.2253 0.5000 0.3080
Mg ×2 at 0.3889 0.5000 0.6431
Mg ×2 at 0.2577 0.5000 0.9826
Mg ×2 at 0.0571 0.5000 0.3612
Si ×2 at 0.1653 0.0000 0.0284
Si ×2 at 0.3480 0.0000 0.3404
Si ×2 at 0.3014 0.0000 0.7609
Si ×2 at 0.2184 0.5000 0.6280
Si ×2 at 0.0882 0.0000 0.1891
Si ×2 at 0.3833 0.0000 0.0852
Si ×2 at 0.4804 0.0000 0.5635
Si ×2 at 0.4458 0.5000 0.0177
Volume 132.9 Å³ per formula unit, formation energy 0.118 eV/atom

---

### VH20C2N6S2O13
Space group P-1 (No. 2), 176 atoms in the conventional cell
Cell: a = 7.336 Å, b = 12.317 Å, c = 18.927 Å, α = 107.36 °, β = 94.35 °, γ = 90.04 °
V: neighbours 6 O at 1.59–2.23 Å
H: neighbours 0 to 1 O at 0.97–0.99 Å, 0 to 1 N at 1.00 Å
C: neighbours 3 N at 1.32 Å
S: neighbours 4 O at 1.46–1.50 Å
N: neighbours 2 H at 1.00 Å, 1 C at 1.32 Å
O: neighbours 0 to 1 V at 1.59–2.23 Å, 0 to 2 H at 0.97–0.99 Å, 0 to 1 S at 1.46–1.50 Å
Volume 406.8 Å³ per formula unit, formation energy -0.964 eV/atom

---

### KHCO3
Space group P-1 (No. 2), 12 atoms in the conventional cell
Cell: a = 3.630 Å, b = 5.583 Å, c = 7.862 Å, α = 107.14 °, β = 102.54 °, γ = 90.76 °
K ×2 at 0.2940 0.1780 0.3324
H ×2 at 0.5514 0.7097 0.0350
C ×2 at 0.8582 0.6255 0.2396
O ×2 at 0.7269 0.7970 0.1554
O ×2 at 0.7288 0.3991 0.1643
O ×2 at 0.0997 0.7085 0.3871
Volume 74.1 Å³ per formula unit, formation energy -1.706 eV/atom

---

### Cs3Tb10C4Cl21
Space group C2/c (No. 15), 152 atoms in the conventional cell
Cell: a = 23.062 Å, b = 12.349 Å, c = 14.851 Å, β = 97.98 °
Cs ×4 at 0.5000 0.4681 0.7500
Cs ×8 at 0.3971 0.7439 0.9526
Tb ×8 at 0.3735 0.1217 0.8732
Tb ×8 at 0.4045 0.6347 0.4838
Tb ×8 at 0.2160 0.8611 0.7062
Tb ×8 at 0.3770 0.1310 0.1249
Tb ×8 at 0.2347 0.8613 0.4525
C ×8 at 0.1645 0.7172 0.4984
C ×8 at 0.1872 0.2266 0.0800
Cl ×8 at 0.2771 0.9959 0.6046
Cl ×8 at 0.4709 0.2434 0.8875
Cl ×8 at 0.4643 0.7213 0.6377
Cl ×8 at 0.3142 0.2679 0.2257
Cl ×8 at 0.1264 0.9981 0.6636
Cl ×8 at 0.3459 0.7765 0.2069
Cl ×8 at 0.2174 0.4775 0.6446
Cl ×8 at 0.4258 0.0004 0.0171
Cl ×8 at 0.3557 0.4904 0.5824
Cl ×8 at 0.4239 0.0401 0.2860
Cl ×4 at 0.0000 0.0000 0.5000
Volume 1047.1 Å³ per formula unit, formation energy -2.209 eV/atom

---

### Nd3Ho
Space group I4/mmm (No. 139), 8 atoms in the conventional cell
Cell: a = 5.063 Å, c = 10.061 Å
Nd ×4 at 0.0000 0.5000 0.2500
Nd ×2 at 0.0000 0.0000 0.5000
Ho ×2 at 0.5000 0.5000 0.5000
Volume 128.9 Å³ per formula unit, formation energy 0.021 eV/atom

---

### SrNbNO2
Space group P4mm (No. 99), 5 atoms in the conventional cell
Cell: a = 3.953 Å, c = 4.353 Å
Sr ×1 at 0.0000 0.0000 0.0633
Nb ×1 at 0.5000 0.5000 0.5487
N ×1 at 0.5000 0.5000 0.9637
O ×2 at 0.5000 0.0000 0.4621
Volume 68.0 Å³ per formula unit, formation energy -2.488 eV/atom

---

## Relaxed crystal structures (±0.03 eV per atom)

### HgP2Se
Space group C2 (No. 5), 8 atoms in the conventional cell
Cell: a = 6.270 Å, b = 7.612 Å, c = 4.629 Å, β = 126.71 °
Hg ×2 at 0.5000 0.5148 0.0000; neighbours 2 Se at 3.14 Å
P ×4 at 0.1554 0.7284 0.4589; neighbours 1 P at 2.20 Å, 1 Se at 2.30 Å
Se ×2 at 0.0000 0.5285 0.0000; neighbours 2 P at 2.30 Å, 2 Hg at 3.14 Å
Volume 88.5 Å³ per formula unit, formation energy 0.30 eV per formula unit

### Na9Sr2Nd9Ti20O60
Space group Pm (No. 6), 100 atoms in the conventional cell
Cell: a = 5.395 Å, b = 38.478 Å, c = 5.437 Å, β = 90.01 °
Na ×1 at 0.5005 0.0000 0.9796; neighbours 9 O at 2.33–2.93 Å
Na ×1 at 0.5006 0.5000 0.0023; neighbours 10 O at 2.35–3.05 Å
Na ×2 at 0.5040 0.7011 0.9943; neighbours 11 O at 2.38–3.03 Å
Na ×2 at 0.0012 0.9005 0.5221; neighbours 10 O at 2.34–3.05 Å
Na ×1 at 0.0042 0.5000 0.5025; neighbours 9 O at 2.34–2.86 Å
Na ×2 at 0.0004 0.7015 0.4926; neighbours 11 O at 2.37–3.02 Å
Sr ×2 at 0.4969 0.7990 0.9844; neighbours 12 O at 2.46–3.17 Å
Nd ×1 at 0.0088 0.0000 0.4545; neighbours 12 O at 2.36–3.31 Å
Nd ×2 at 0.0007 0.7981 0.4718; neighbours 12 O at 2.38–3.32 Å
Nd ×2 at 0.0075 0.6000 0.4644; neighbours 12 O at 2.37–3.18 Å
Nd ×2 at 0.4973 0.5999 0.9648; neighbours 12 O at 2.37–3.19 Å
Nd ×2 at 0.5063 0.0988 0.0459; neighbours 12 O at 2.36–3.33 Å
Ti ×2 at 0.0053 0.1493 0.9962; neighbours 6 O at 1.91–2.02 Å
Ti ×2 at 0.0105 0.0492 0.9899; neighbours 6 O at 1.87–2.07 Å
Ti ×2 at 0.9986 0.7474 0.9848; neighbours 6 O at 1.86–2.11 Å
Ti ×2 at 0.9967 0.6522 0.9855; neighbours 6 O at 1.85–2.08 Å
Ti ×2 at 0.9967 0.5476 0.9869; neighbours 6 O at 1.85–2.07 Å
Ti ×2 at 0.5115 0.0500 0.5105; neighbours 6 O at 1.88–2.06 Å
Ti ×2 at 0.5051 0.8513 0.5070; neighbours 6 O at 1.91–2.00 Å
Ti ×2 at 0.5087 0.6520 0.4861; neighbours 6 O at 1.84–2.08 Å
Ti ×2 at 0.4990 0.2527 0.4876; neighbours 6 O at 1.86–2.13 Å
Ti ×2 at 0.5082 0.4524 0.4870; neighbours 6 O at 1.85–2.08 Å
O ×1 at 0.9314 0.0000 0.0181; neighbours 2 Ti at 1.95 Å, 1 Na at 2.33 Å, 2 Nd at 2.41–3.09 Å
O ×2 at 0.9517 0.8017 0.0214; neighbours 2 Ti at 1.91–2.11 Å, 2 Sr at 2.46–2.95 Å, 2 Nd at 2.47–3.00 Å
O ×2 at 0.9335 0.5999 0.0203; neighbours 2 Ti at 2.05 Å, 4 Nd at 2.37–3.06 Å
O ×2 at 0.7764 0.0564 0.2876; neighbours 2 Ti at 1.89–2.07 Å, 1 Na at 2.42 Å, 2 Nd at 2.55–2.67 Å
O ×2 at 0.7750 0.8579 0.2853; neighbours 2 Ti at 1.91–2.02 Å, 1 Na at 2.41 Å, 2 Nd at 2.56–2.79 Å, 1 Sr at 3.17 Å
O ×2 at 0.7928 0.6540 0.2979; neighbours 2 Ti at 1.84–2.03 Å, 2 Na at 2.39–2.90 Å, 2 Nd at 2.55–3.19 Å
O ×2 at 0.7922 0.4541 0.2970; neighbours 2 Ti at 1.85–2.02 Å, 2 Na at 2.38–2.86 Å, 2 Nd at 2.55–3.18 Å
O ×2 at 0.7678 0.7468 0.2709; neighbours 2 Ti at 1.87–1.99 Å, 2 Na at 2.46–2.72 Å, 1 Nd at 2.58 Å, 1 Sr at 2.93 Å
O ×2 at 0.6972 0.1429 0.8003; neighbours 2 Ti at 1.92–1.99 Å, 2 Nd at 2.39–3.32 Å, 1 Sr at 2.68 Å, 1 Na at 2.79 Å
O ×2 at 0.7009 0.0567 0.7966; neighbours 2 Ti at 1.88–1.99 Å, 2 Nd at 2.36–3.31 Å, 2 Na at 2.63–2.75 Å
O ×2 at 0.7331 0.7473 0.7679; neighbours 2 Ti at 1.86–1.98 Å, 2 Na at 2.49–2.73 Å, 1 Sr at 2.64 Å, 1 Nd at 2.92 Å
O ×2 at 0.7123 0.5460 0.7970; neighbours 2 Ti at 1.85–2.01 Å, 2 Na at 2.38–2.86 Å, 2 Nd at 2.55–3.18 Å
O ×2 at 0.7115 0.6537 0.7982; neighbours 2 Ti at 1.85–2.02 Å, 2 Na at 2.39–2.93 Å, 2 Nd at 2.54–3.18 Å
O ×2 at 0.5621 0.8019 0.5010; neighbours 2 Ti at 1.93–2.13 Å, 2 Nd at 2.38–3.04 Å, 2 Sr at 2.65–2.83 Å
O ×1 at 0.5696 0.0000 0.5139; neighbours 2 Ti at 1.95 Å, 2 Nd at 2.39–3.04 Å, 2 Na at 2.56–2.93 Å
O ×2 at 0.5711 0.5999 0.5190; neighbours 2 Ti at 2.04 Å, 4 Nd at 2.37–3.05 Å
O ×2 at 0.4332 0.0991 0.4924; neighbours 2 Ti at 1.94 Å, 1 Na at 2.34 Å, 2 Nd at 2.46–3.04 Å
O ×1 at 0.4386 0.5000 0.4912; neighbours 2 Ti at 1.87 Å, 3 Na at 2.34–2.80 Å
O ×2 at 0.4403 0.6998 0.4970; neighbours 2 Ti at 1.86–1.87 Å, 4 Na at 2.37–3.02 Å
O ×2 at 0.2764 0.0434 0.2155; neighbours 2 Ti at 1.90–2.06 Å, 1 Na at 2.43 Å, 2 Nd at 2.56–2.63 Å
O ×2 at 0.2788 0.8465 0.2174; neighbours 2 Ti at 1.91–2.00 Å, 1 Sr at 2.52 Å, 2 Nd at 2.61–2.76 Å, 1 Na at 3.05 Å
O ×2 at 0.2572 0.7576 0.2438; neighbours 2 Ti at 1.90–2.02 Å, 1 Nd at 2.43 Å, 1 Sr at 2.49 Å, 2 Na at 2.89 Å
O ×2 at 0.2823 0.5594 0.2286; neighbours 2 Ti at 1.91–2.07 Å, 2 Nd at 2.42–2.51 Å, 1 Na at 2.85 Å
O ×2 at 0.2826 0.6405 0.2287; neighbours 2 Ti at 1.91–2.08 Å, 2 Nd at 2.42–2.51 Å, 1 Na at 2.91 Å
O ×2 at 0.2016 0.0418 0.7077; neighbours 2 Ti at 1.87–2.01 Å, 2 Nd at 2.36–3.30 Å, 2 Na at 2.67–2.72 Å
O ×2 at 0.2031 0.8426 0.7110; neighbours 2 Ti at 1.91–2.00 Å, 2 Nd at 2.41–3.33 Å, 1 Na at 2.68 Å, 1 Sr at 2.74 Å
O ×2 at 0.2277 0.7587 0.7299; neighbours 2 Ti at 1.91–2.02 Å, 1 Nd at 2.40 Å, 1 Sr at 2.53 Å, 2 Na at 2.83–3.03 Å
O ×2 at 0.2220 0.6403 0.7290; neighbours 2 Ti at 1.91–2.08 Å, 2 Nd at 2.41–2.50 Å, 1 Na at 2.94 Å
O ×2 at 0.2221 0.5594 0.7285; neighbours 2 Ti at 1.91–2.08 Å, 2 Nd at 2.42–2.51 Å, 1 Na at 2.85 Å
O ×2 at 0.0674 0.0991 0.9813; neighbours 2 Ti at 1.95 Å, 2 Nd at 2.39–3.05 Å, 2 Na at 2.52–2.96 Å
O ×2 at 0.0636 0.6999 0.9906; neighbours 2 Ti at 1.86 Å, 4 Na at 2.38–3.02 Å
O ×1 at 0.0658 0.5000 0.9906; neighbours 2 Ti at 1.87 Å, 4 Na at 2.35–3.05 Å
Volume 1128.7 Å³ per formula unit, formation energy -333.18 eV per formula unit

### La7SmMn5Fe3O20
Space group P1 (No. 1), 144 atoms in the conventional cell
Cell: a = 11.187 Å, b = 11.470 Å, c = 17.751 Å, α = 108.68 °, β = 107.09 °, γ = 90.17 °
La: neighbours 7 to 9 O at 2.33–3.41 Å
Sm: neighbours 6 to 7 O at 2.29–3.27 Å
Mn: neighbours 4 to 6 O at 1.99–2.35 Å
Fe: neighbours 6 O at 1.99–2.29 Å
O: neighbours 0 to 2 Mn at 1.99–2.35 Å, 1 to 4 La at 2.33–3.41 Å, 0 to 2 Fe at 1.99–2.29 Å, 0 to 2 Sm at 2.29–3.27 Å
Volume 512.6 Å³ per formula unit, formation energy -101.40 eV per formula unit